Relaxed crystal structures (calculated, from a machine-learned potential, ±3 kJ/mol per atom)

MgPbV2O7
Space group P2_1/c (No. 14), 88 atoms in the conventional cell
Cell: a = 6.822 Å, b = 14.964 Å, c = 11.461 Å, β = 97.72 °
Mg ×4 at 0.0114 0.7500 0.2619
Mg ×4 at 0.3761 0.6765 0.4385
V ×4 at 0.4903 0.3041 0.2685
V ×4 at 0.6312 0.4933 0.3557
V ×4 at 0.1553 0.8637 0.5210
V ×4 at 0.1098 0.3577 0.5031
Pb ×4 at 0.3425 0.1234 0.4439
Pb ×4 at 0.1085 0.0181 0.7244
O ×4 at 0.7006 0.7655 0.7157
O ×4 at 0.3054 0.2901 0.5317
O ×4 at 0.6757 0.2502 0.2125
O ×4 at 0.9358 0.3354 0.5943
O ×4 at 0.7358 0.5065 0.2341
O ×4 at 0.0135 0.1478 0.8601
O ×4 at 0.2469 0.9682 0.5418
O ×4 at 0.4261 0.6202 0.6054
O ×4 at 0.6505 0.2903 0.9644
O ×4 at 0.9892 0.3561 0.1142
O ×4 at 0.6026 0.6171 0.8255
O ×4 at 0.8000 0.9706 0.9750
O ×4 at 0.9901 0.3496 0.8672
O ×4 at 0.5666 0.0600 0.1502
Volume 144.9 Å³ per formula unit, formation energy -2512 kJ/mol

NaTi2Ge2P5SO24
Space group P1 (No. 1), 105 atoms in the conventional cell
Cell: a = 8.218 Å, b = 8.218 Å, c = 21.689 Å, α = 89.96 °, β = 89.98 °, γ = 60.10 °
Na: neighbours 6 O at 2.38–2.62 Å
Ti: neighbours 6 O at 1.84–2.07 Å
Ge: neighbours 6 O at 1.79–2.00 Å
P: neighbours 4 O at 1.50–1.55 Å
S: neighbours 4 O at 1.46–1.48 Å
O: neighbours 0 to 1 P at 1.50–1.55 Å, 0 to 1 Ge at 1.79–2.00 Å, 0 to 1 Ti at 1.84–2.07 Å, 0 to 1 S at 1.46–1.48 Å, 0 to 1 Na at 2.38–2.62 Å
Volume 423.3 Å³ per formula unit, formation energy -8274 kJ/mol